Reactions of solids, 0 K (computed, machine-learned potential)

SrBr2 + BaO = SrO + BaBr2   −19 ± 1.9 kcal/mol
3 K2S + 2 GdCl3 = 6 KCl + Gd2S3   −157 ± 9 kcal/mol

---

2 K3N + 3 Ag2O -> 3 K2O + 2 Ag3N   −163 ± 13 kcal/mol
BaO + ZnSe -> BaSe + ZnO   −20 ± 3 kcal/mol
3 Cs2O + 2 GaCl3 -> 6 CsCl + Ga2O3   −406 ± 7 kcal/mol
6 AgBr + Gd2Te3 -> 3 Ag2Te + 2 GdBr3   −87 ± 12 kcal/mol
K2Se + MgBr2 -> 2 KBr + MgSe   −44 ± 4 kcal/mol
K2Se + CaI2 -> 2 KI + CaSe   −47 ± 4 kcal/mol

---

2 Li3N + 3 MgO = 3 Li2O + Mg3N2
Formation energies (kcal/mol): Li3N -40.1; MgO -144.3; Li2O -143.6; Mg3N2 -104.6.
ΔE = 3×(-143.6) + 1×(-104.6) − 2×(-40.1) − 3×(-144.3) ≈ -22 ± 11 kcal/mol

Ca3N2 + 2 YCl3 = 3 CaCl2 + 2 YN
Formation energies (kcal/mol): Ca3N2 -97; YCl3 -243; CaCl2 -191; YN -89.
ΔE = 3×(-191) + 2×(-89) − 1×(-97) − 2×(-243) = -168 ± 10 kcal/mol

Rb2S + ZnI2 = 2 RbI + ZnS
Formation energies (kcal/mol): Rb2S -84; ZnI2 -52; RbI -80; ZnS -48.
ΔE = 2×(-80) + 1×(-48) − 1×(-84) − 1×(-52) = -72 ± 3 kcal/mol

---

3 MgBr2 + Zn3N2 → Mg3N2 + 3 ZnBr2   160 ± 50 kJ/mol
BeO + SrCl2 → BeCl2 + SrO   354 ± 8 kJ/mol
2 Li3N + 3 CdSe → 3 Li2Se + Cd3N2   -262 ± 50 kJ/mol
6 NaI + La2Se3 → 3 Na2Se + 2 LaI3   403 ± 50 kJ/mol
Na2Te + Ag2O → Na2O + Ag2Te   -91 ± 17 kJ/mol
BeSe + CaS → BeS + CaSe   -26 ± 12 kJ/mol